## Crystal structures (calculated, from a machine-learned potential, ±0.03 eV/atom)

C3S2ClO2F3
Space group P2_1/c (No. 14), 44 atoms in the conventional cell
Cell: a = 5.470 Å, b = 16.479 Å, c = 8.338 Å, β = 110.22 °
C ×4 at 0.2603 0.5914 0.2948
C ×4 at 0.1910 0.9995 0.7984
C ×4 at 0.4292 0.2350 0.4885
S ×4 at 0.7551 0.2636 0.1313
S ×4 at 0.1347 0.6528 0.4256
Cl ×4 at 0.1352 0.9840 0.3283
O ×4 at 0.3091 0.2157 0.8895
O ×4 at 0.6141 0.1146 0.2882
F ×4 at 0.6749 0.8355 0.4888
F ×4 at 0.7721 0.9779 0.0398
F ×4 at 0.3464 0.0440 0.7423
Volume 176.3 Å³ per formula unit, formation energy -0.928 eV/atom

---

C2SClO4F3
Space group P2_1/c (No. 14), 88 atoms in the conventional cell
Cell: a = 7.261 Å, b = 24.474 Å, c = 9.420 Å, β = 129.35 °
C ×4 at 0.5880 0.0110 0.7587
C ×4 at 0.4329 0.7369 0.3475
C ×4 at 0.2364 0.3365 0.8318
C ×4 at 0.0889 0.9057 0.4501
S ×4 at 0.3740 0.2100 0.6356
S ×4 at 0.6316 0.4653 0.7646
Cl ×4 at 0.9707 0.1475 0.1231
Cl ×4 at 0.9830 0.3881 0.2553
O ×4 at 0.7636 0.7360 0.8259
O ×4 at 0.5135 0.3370 0.2292
O ×4 at 0.9982 0.1121 0.4879
O ×4 at 0.4910 0.5774 0.3650
O ×4 at 0.7343 0.4443 0.9662
O ×4 at 0.1903 0.2996 0.9173
O ×4 at 0.8036 0.0019 0.2799
O ×4 at 0.5746 0.6468 0.1086
F ×4 at 0.4784 0.0457 0.6209
F ×4 at 0.7198 0.2223 0.3267
F ×4 at 0.5628 0.8054 0.9491
F ×4 at 0.2548 0.0177 0.2368
F ×4 at 0.6832 0.2564 0.0988
F ×4 at 0.3043 0.9624 0.0849
Volume 161.8 Å³ per formula unit, formation energy -1.259 eV/atom


## Crystal structure (±0.05 eV per atom)

FeH20C8NCl4
Space group Pca2_1 (No. 29), 136 atoms in the conventional cell
Cell: a = 13.767 Å, b = 8.026 Å, c = 12.634 Å
Fe ×4 at 0.7409 0.7194 0.2230; neighbours 4 Cl at 2.20 Å
H ×4 at 0.9148 0.2693 0.3184; neighbours 1 C at 1.09 Å
H ×4 at 0.0303 0.2344 0.3741; neighbours 1 C at 1.09 Å
H ×4 at 0.0310 0.5118 0.4572; neighbours 1 C at 1.09 Å
H ×4 at 0.0090 0.5234 0.3201; neighbours 1 C at 1.09 Å
H ×4 at 0.9119 0.5526 0.4090; neighbours 1 C at 1.09 Å
H ×4 at 0.8235 0.4172 0.5174; neighbours 1 C at 1.09 Å
H ×4 at 0.7889 0.2248 0.5726; neighbours 1 C at 1.09 Å
H ×4 at 0.7274 0.1259 0.3990; neighbours 1 C at 1.09 Å
H ×4 at 0.6747 0.3169 0.4371; neighbours 1 C at 1.09 Å
H ×4 at 0.7644 0.3153 0.3383; neighbours 1 C at 1.09 Å
H ×4 at 0.8614 0.9806 0.5222; neighbours 1 C at 1.09 Å
H ×4 at 0.8705 0.0187 0.3853; neighbours 1 C at 1.09 Å
H ×4 at 0.0428 0.9452 0.5328; neighbours 1 C at 1.09 Å
H ×4 at 0.9888 0.8113 0.4402; neighbours 1 C at 1.09 Å
H ×4 at 0.0526 0.9877 0.3958; neighbours 1 C at 1.09 Å
H ×4 at 0.9737 0.3872 0.5880; neighbours 1 C at 1.09 Å
H ×4 at 0.0513 0.2212 0.5546; neighbours 1 C at 1.09 Å
H ×4 at 0.9481 0.0302 0.6702; neighbours 1 C at 1.09 Å
H ×4 at 0.0010 0.1993 0.7371; neighbours 1 C at 1.09 Å
H ×4 at 0.8764 0.2048 0.7058; neighbours 1 C at 1.09 Å
C ×4 at 0.9613 0.2973 0.3856; neighbours 2 H at 1.09 Å, 1 N at 1.51 Å, 1 C at 1.51 Å
C ×4 at 0.9786 0.4828 0.3954; neighbours 3 H at 1.09 Å, 1 C at 1.51 Å
C ×4 at 0.8146 0.2851 0.5009; neighbours 2 H at 1.09 Å, 1 N at 1.51 Å, 1 C at 1.51 Å
C ×4 at 0.7422 0.2575 0.4123; neighbours 3 H at 1.09 Å, 1 C at 1.51 Å
C ×4 at 0.9080 0.0318 0.4606; neighbours 2 H at 1.09 Å, 1 N at 1.51 Å, 1 C at 1.52 Å
C ×4 at 0.0045 0.9414 0.4575; neighbours 3 H at 1.09 Å, 1 C at 1.52 Å
C ×4 at 0.9772 0.2533 0.5765; neighbours 2 H at 1.09 Å, 1 N at 1.51 Å, 1 C at 1.51 Å
C ×4 at 0.9474 0.1654 0.6774; neighbours 3 H at 1.09 Å, 1 C at 1.51 Å
N ×4 at 0.9150 0.2166 0.4810; neighbours 4 C at 1.51 Å
Cl ×4 at 0.7294 0.7194 0.3970; neighbours 1 Fe at 2.20 Å
Cl ×4 at 0.8025 0.9620 0.1751; neighbours 1 Fe at 2.21 Å
Cl ×4 at 0.5954 0.6884 0.1539; neighbours 1 Fe at 2.20 Å
Cl ×4 at 0.8335 0.5129 0.1695; neighbours 1 Fe at 2.20 Å
Volume 349.0 Å³ per formula unit, formation energy -11.93 eV per formula unit